# Relaxed crystal structure (calculated, ±1.2 kcal/mol per atom)

Ho2PdSi3
Space group Pmm2 (No. 25), 6 atoms in the conventional cell
Cell: a = 3.914 Å, b = 4.125 Å, c = 6.983 Å
Ho ×1 at 0.5000 0.5000 0.9938; neighbours 10 Si at 3.01–3.09 Å, 2 Pd at 3.06 Å, 8 Ho at 3.91–4.13 Å
Ho ×1 at 0.5000 0.0000 0.5048; neighbours 8 Si at 3.03–3.06 Å, 4 Pd at 3.09 Å, 8 Ho at 3.91–4.13 Å
Si ×1 at 0.0000 0.0000 0.8355; neighbours 3 Si at 2.32–2.38 Å, 6 Ho at 3.03–3.05 Å
Si ×1 at 0.0000 0.0000 0.1681; neighbours 1 Si at 2.32 Å, 2 Pd at 2.36 Å, 6 Ho at 3.06–3.09 Å
Si ×1 at 0.0000 0.5000 0.6662; neighbours 1 Pd at 2.34 Å, 2 Si at 2.38 Å, 6 Ho at 3.01–3.06 Å
Pd ×1 at 0.0000 0.5000 0.3315; neighbours 3 Si at 2.34–2.36 Å, 6 Ho at 3.06–3.09 Å
Volume 112.8 Å³ per formula unit, formation energy -123 kcal/mol

---

# Relaxed crystal structures

HoPd2Si
Space group Pnma (No. 62), 16 atoms in the conventional cell
Cell: a = 7.293 Å, b = 6.876 Å, c = 5.425 Å
Ho ×4 at 0.4689 0.2500 0.8594; neighbours 5 Si at 2.92–3.69 Å, 10 Pd at 2.94–3.43 Å, 4 Ho at 3.79–3.84 Å
Si ×4 at 0.1218 0.2500 0.1423; neighbours 6 Pd at 2.46–2.58 Å, 5 Ho at 2.92–3.69 Å
Pd ×8 at 0.3232 0.0516 0.4052; neighbours 3 Si at 2.46–2.58 Å, 4 Pd at 2.73–3.00 Å, 5 Ho at 2.94–3.43 Å
Volume 68.0 Å³ per formula unit, formation energy -94 kcal/mol

Ho2PdSi3
Space group P6/mmm (No. 191), 12 atoms in the conventional cell
Cell: a = 8.096 Å, c = 3.975 Å
Ho ×3 at 0.0000 0.5000 0.5000; neighbours 4 Pd at 3.07 Å, 8 Si at 3.07 Å, 8 Ho at 3.97–4.05 Å
Ho ×1 at 0.0000 0.0000 0.5000; neighbours 12 Si at 3.06 Å, 8 Ho at 3.97–4.05 Å
Si ×6 at 0.3318 0.1659 0.0000; neighbours 2 Si at 2.33 Å, 1 Pd at 2.35 Å, 6 Ho at 3.06 Å
Pd ×2 at 0.6667 0.3333 0.0000; neighbours 3 Si at 2.35 Å, 6 Ho at 3.07 Å
Volume 112.8 Å³ per formula unit, formation energy -130 kcal/mol